## Relaxed crystal structures (computed, ±0.05 eV per atom)

### AgInP2Se6
Space group P-31c (No. 163), 20 atoms in the conventional cell
Cell: a = 6.461 Å, c = 13.234 Å
In ×2 at 0.0000 0.0000 0.2500; neighbours 6 Se at 2.75 Å
Ag ×2 at 0.6667 0.3333 0.2500; neighbours 6 Se at 2.86 Å
P ×4 at 0.6667 0.3333 0.6654; neighbours 3 Se at 2.19 Å, 1 P at 2.24 Å
Se ×12 at 0.9835 0.3194 0.8829; neighbours 1 P at 2.19 Å, 1 In at 2.75 Å, 1 Ag at 2.86 Å
Volume 239.2 Å³ per formula unit, formation energy -3.13 eV per formula unit

### Pd2AgIn
Space group I4/mmm (No. 139), 8 atoms in the conventional cell
Cell: a = 4.192 Å, c = 7.263 Å
In ×2 at 0.5000 0.5000 0.0000; neighbours 8 Pd at 2.77 Å, 4 Ag at 2.96 Å
Ag ×2 at 0.0000 0.0000 0.0000; neighbours 8 Pd at 2.77 Å, 4 In at 2.96 Å
Pd ×4 at 0.5000 0.0000 0.2500; neighbours 4 Ag at 2.77 Å, 4 In at 2.77 Å, 4 Pd at 2.96 Å
Volume 63.8 Å³ per formula unit, formation energy -1.99 eV per formula unit

### PmAg2In
Space group Fm-3m (No. 225), 16 atoms in the conventional cell
Cell: a = 6.978 Å
Pm ×4 at 0.0000 0.0000 0.5000; neighbours 8 Ag at 3.02 Å, 6 In at 3.49 Å, 12 Pm at 4.93 Å
In ×4 at 0.0000 0.0000 0.0000; neighbours 8 Ag at 3.02 Å, 6 Pm at 3.49 Å
Ag ×8 at 0.7500 0.7500 0.7500; neighbours 4 Pm at 3.02 Å, 4 In at 3.02 Å, 6 Ag at 3.49 Å
Volume 85.0 Å³ per formula unit, formation energy -1.66 eV per formula unit

### Pm2AgIn
Space group Fm-3m (No. 225), 16 atoms in the conventional cell
Cell: a = 7.508 Å
Pm ×8 at 0.7500 0.2500 0.7500; neighbours 4 Ag at 3.25 Å, 4 In at 3.25 Å, 6 Pm at 3.75 Å
In ×4 at 0.5000 0.5000 0.5000; neighbours 8 Pm at 3.25 Å
Ag ×4 at 0.0000 0.0000 0.0000; neighbours 8 Pm at 3.25 Å
Volume 105.8 Å³ per formula unit, formation energy -1.72 eV per formula unit